Relaxed crystal structures (calculated, from a machine-learned potential, ±0.05 eV per atom)

YbAu2In
Space group Fm-3m (No. 225), 16 atoms in the conventional cell
Cell: a = 6.854 Å
Yb ×4 at 0.0000 0.0000 0.5000; neighbours 8 Au at 2.97 Å, 6 In at 3.43 Å
In ×4 at 0.5000 0.0000 0.5000; neighbours 8 Au at 2.97 Å, 6 Yb at 3.43 Å
Au ×8 at 0.2500 0.2500 0.7500; neighbours 4 In at 2.97 Å, 4 Yb at 2.97 Å
Volume 80.5 Å³ per formula unit, formation energy -2.42 eV per formula unit

---

MgFe4Ti2O10
Space group Cm (No. 8), 34 atoms in the conventional cell
Cell: a = 10.280 Å, b = 3.608 Å, c = 10.894 Å, β = 99.88 °
Mg ×2 at 0.4986 0.0000 0.9891; neighbours 6 O at 1.96–2.34 Å
Ti ×2 at 0.3294 0.5000 0.1048; neighbours 5 O at 1.80–2.03 Å
Ti ×2 at 0.1380 0.0000 0.5568; neighbours 6 O at 1.83–2.23 Å
Fe ×2 at 0.3611 0.5000 0.4478; neighbours 6 O at 1.92–2.31 Å
Fe ×2 at 0.3499 0.5000 0.7296; neighbours 5 O at 1.96–2.12 Å
Fe ×2 at 0.1521 0.0000 0.2773; neighbours 5 O at 1.96–2.16 Å
Fe ×2 at 0.1698 0.0000 0.8863; neighbours 5 O at 1.87–2.13 Å
O ×2 at 0.4813 0.5000 0.6144; neighbours 1 Ti at 1.83 Å, 2 Fe at 2.00–2.01 Å
O ×2 at 0.4825 0.5000 0.8822; neighbours 2 Fe at 1.92–1.96 Å, 2 Mg at 2.14 Å
O ×2 at 0.3252 0.0000 0.0436; neighbours 2 Ti at 1.92 Å, 1 Mg at 1.97 Å, 1 Fe at 2.13 Å
O ×2 at 0.2948 0.0000 0.4388; neighbours 3 Fe at 1.93–2.09 Å, 1 Ti at 2.23 Å
O ×2 at 0.2550 0.5000 0.2428; neighbours 1 Ti at 1.80 Å, 3 Fe at 2.16–2.31 Å
O ×2 at 0.2533 0.0000 0.7466; neighbours 3 Fe at 1.87–2.08 Å, 1 Ti at 2.20 Å
O ×2 at 0.1799 0.5000 0.9565; neighbours 2 Fe at 1.96 Å, 1 Mg at 1.96 Å, 1 Ti at 2.03 Å
O ×2 at 0.2006 0.5000 0.5687; neighbours 2 Ti at 1.91 Å, 2 Fe at 2.12–2.28 Å
O ×2 at 0.0311 0.0000 0.3980; neighbours 1 Ti at 1.88 Å, 2 Fe at 1.92–1.96 Å
O ×2 at 0.0087 0.0000 0.1277; neighbours 1 Ti at 1.82 Å, 1 Fe at 2.00 Å, 2 Mg at 2.34 Å
Volume 199.1 Å³ per formula unit, formation energy -38.76 eV per formula unit

---

RhF6
Space group Im-3m (No. 229), 14 atoms in the conventional cell
Cell: a = 6.188 Å
Rh ×2 at 0.5000 0.5000 0.5000; neighbours 6 F at 1.82 Å
F ×12 at 0.7938 0.5000 0.5000; neighbours 1 Rh at 1.82 Å
Volume 118.5 Å³ per formula unit, formation energy -6.95 eV per formula unit

---

KMg14Ce
Space group P-6m2 (No. 187), 16 atoms in the conventional cell
Cell: a = 6.722 Å, c = 10.464 Å
K ×1 at 0.6667 0.3333 0.5000; neighbours 12 Mg at 3.34–3.36 Å
Ce ×1 at 0.6667 0.3333 0.0000; neighbours 12 Mg at 3.26–3.36 Å
Mg ×3 at 0.6744 0.8372 0.5000; neighbours 10 Mg at 3.26–3.44 Å, 2 K at 3.36 Å
Mg ×3 at 0.6791 0.8395 0.0000; neighbours 10 Mg at 3.17–3.49 Å, 2 Ce at 3.36 Å
Mg ×6 at 0.8398 0.1602 0.7549; neighbours 10 Mg at 3.17–3.49 Å, 1 Ce at 3.26 Å, 1 K at 3.34 Å
Mg ×2 at 0.3333 0.6667 0.7551; neighbours 12 Mg at 3.26–3.36 Å
Volume 409.4 Å³ per formula unit, formation energy 1.38 eV per formula unit

---

LiFeF3
Space group P-1 (No. 2), 70 atoms in the conventional cell
Cell: a = 6.536 Å, b = 7.985 Å, c = 15.653 Å, α = 89.11 °, β = 86.17 °, γ = 89.43 °
Li ×2 at 0.2837 0.7448 0.9879; neighbours 4 F at 1.77–2.03 Å
Li ×2 at 0.0850 0.2384 0.7475; neighbours 4 F at 1.77–1.90 Å
Li ×2 at 0.2303 0.3118 0.5557; neighbours 4 F at 1.83–1.97 Å
Li ×2 at 0.3058 0.4754 0.2912; neighbours 5 F at 1.85–2.35 Å
Li ×2 at 0.4805 0.5257 0.1221; neighbours 4 F at 1.76–1.90 Å
Li ×2 at 0.2875 0.9324 0.8252; neighbours 4 F at 1.79–1.87 Å
Li ×2 at 0.5294 0.8206 0.6351; neighbours 6 F at 1.86–2.30 Å
Fe ×2 at 0.0500 0.0381 0.3959; neighbours 6 F at 1.97–2.17 Å
Fe ×2 at 0.2082 0.1223 0.1901; neighbours 6 F at 1.94–2.30 Å
Fe ×2 at 0.0026 0.5498 0.8927; neighbours 6 F at 1.90–2.35 Å
Fe ×2 at 0.2773 0.7223 0.4929; neighbours 6 F at 1.93–2.34 Å
Fe ×2 at 0.1508 0.6368 0.6925; neighbours 6 F at 1.93–2.19 Å
Fe ×2 at 0.4275 0.8174 0.2981; neighbours 6 F at 1.92–2.26 Å
Fe ×2 at 0.2585 0.1594 0.9623; neighbours 5 F at 1.93–2.18 Å
F ×2 at 0.9960 0.6619 0.0218; neighbours 1 Li at 2.03 Å, 3 Fe at 2.14–2.22 Å
F ×2 at 0.1131 0.9238 0.2771; neighbours 1 Li at 1.90 Å, 3 Fe at 2.10–2.26 Å
F ×2 at 0.0156 0.1645 0.5181; neighbours 1 Li at 1.97 Å, 3 Fe at 2.12–2.17 Å
F ×2 at 0.1576 0.0510 0.0755; neighbours 2 Fe at 1.94–2.03 Å
F ×2 at 0.1543 0.2530 0.3195; neighbours 2 Li at 2.07–2.30 Å, 3 Fe at 2.17–2.30 Å
F ×2 at 0.0086 0.4591 0.7671; neighbours 2 Li at 1.85–2.35 Å, 2 Fe at 2.02–2.10 Å
F ×2 at 0.2698 0.3628 0.1327; neighbours 1 Li at 1.90 Å, 2 Fe at 1.97–2.14 Å
F ×2 at 0.1609 0.5354 0.5723; neighbours 1 Li at 1.86 Å, 2 Fe at 2.05 Å
F ×2 at 0.0874 0.7800 0.8028; neighbours 1 Li at 1.85 Å, 3 Fe at 2.07–2.35 Å
F ×2 at 0.2680 0.6365 0.3762; neighbours 1 Li at 1.87 Å, 2 Fe at 1.97–2.11 Å
F ×2 at 0.2237 0.8587 0.6131; neighbours 3 Fe at 1.97–2.20 Å, 1 Li at 2.07 Å
F ×2 at 0.5081 0.6936 0.0432; neighbours 2 Li at 1.79–1.81 Å, 1 Fe at 1.93 Å
F ×2 at 0.4060 0.6441 0.2160; neighbours 2 Li at 1.80–1.87 Å, 1 Fe at 1.92 Å
F ×2 at 0.2886 0.2248 0.6605; neighbours 2 Li at 1.83 Å, 1 Fe at 2.03 Å
F ×2 at 0.1968 0.1508 0.8381; neighbours 2 Li at 1.77–1.85 Å, 1 Fe at 2.02 Å
F ×2 at 0.3390 0.9621 0.4081; neighbours 3 Fe at 2.00–2.34 Å, 1 Li at 2.03 Å
F ×2 at 0.3671 0.9293 0.9322; neighbours 2 Li at 1.77–1.79 Å, 1 Fe at 2.01 Å
F ×2 at 0.4735 0.0561 0.2473; neighbours 2 Li at 1.87–2.10 Å, 2 Fe at 2.06 Å
F ×2 at 0.2873 0.5814 0.9037; neighbours 2 Li at 1.76–1.87 Å, 1 Fe at 1.90 Å
F ×2 at 0.4427 0.2797 0.4749; neighbours 2 Li at 1.83–1.91 Å, 1 Fe at 1.93 Å
F ×2 at 0.5555 0.3683 0.3013; neighbours 2 Li at 1.85 Å, 1 Fe at 1.93 Å
Volume 58.2 Å³ per formula unit, formation energy -13.38 eV per formula unit

---

LiSO4
Space group P1 (No. 1), 12 atoms in the conventional cell
Cell: a = 5.100 Å, b = 5.222 Å, c = 8.168 Å, α = 94.76 °, β = 91.83 °, γ = 118.26 °
Li ×1 at 0.2365 0.6754 0.1734; neighbours 4 O at 1.88–1.99 Å
Li ×1 at 0.7200 0.2657 0.6861; neighbours 4 O at 1.89–1.98 Å
S ×1 at 0.4464 0.6532 0.7941; neighbours 4 O at 1.44–1.50 Å
S ×1 at 0.5966 0.3751 0.2924; neighbours 4 O at 1.43–1.51 Å
O ×1 at 0.6778 0.8974 0.7258; neighbours 1 S at 1.44 Å, 1 Li at 1.89 Å
O ×1 at 0.5210 0.4267 0.8221; neighbours 1 S at 1.44 Å, 1 Li at 1.92 Å
O ×1 at 0.3241 0.0839 0.2424; neighbours 1 S at 1.51 Å, 1 Li at 1.99 Å
O ×1 at 0.1504 0.5411 0.6973; neighbours 1 S at 1.50 Å, 1 Li at 1.97 Å
O ×1 at 0.5455 0.6141 0.2596; neighbours 1 S at 1.43 Å, 1 Li at 1.88 Å
O ×1 at 0.8603 0.3897 0.2264; neighbours 1 S at 1.44 Å, 1 Li at 1.88 Å
O ×1 at 0.3388 0.7492 0.9437; neighbours 1 S at 1.50 Å, 1 Li at 1.98 Å
O ×1 at 0.5825 0.3286 0.4705; neighbours 1 S at 1.49 Å, 1 Li at 1.98 Å
Volume 95.1 Å³ per formula unit, formation energy -8.83 eV per formula unit

---

Y15TmO24
Space group C2 (No. 5), 80 atoms in the conventional cell
Cell: a = 14.935 Å, b = 10.564 Å, c = 10.565 Å, β = 134.97 °
Y ×4 at 0.5001 0.4998 0.7498; neighbours 6 O at 2.27 Å
Y ×2 at 0.0000 0.2173 0.0000; neighbours 6 O at 2.24–2.32 Å
Y ×4 at 0.2503 0.0004 0.2829; neighbours 6 O at 2.24–2.32 Å
Y ×4 at 0.7176 0.7498 0.9677; neighbours 6 O at 2.24–2.32 Å
Y ×4 at 0.7171 0.2502 0.4674; neighbours 6 O at 2.24–2.33 Å
Y ×2 at 0.0000 0.2826 0.5000; neighbours 6 O at 2.24–2.32 Å
Y ×4 at 0.9995 0.5004 0.2499; neighbours 6 O at 2.27 Å
Y ×2 at 0.0000 0.7175 0.0000; neighbours 6 O at 2.24–2.33 Å
Y ×4 at 0.2502 0.4998 0.2178; neighbours 6 O at 2.24–2.33 Å
Tm ×2 at 0.5000 0.2829 0.5000; neighbours 6 O at 2.22–2.30 Å
O ×4 at 0.3699 0.8599 0.5219; neighbours 4 Y at 2.24–2.32 Å
O ×4 at 0.8697 0.1406 0.7178; neighbours 4 Y at 2.24–2.32 Å
O ×4 at 0.3605 0.4012 0.4795; neighbours 3 Y at 2.24–2.27 Å, 1 Tm at 2.30 Å
O ×4 at 0.8595 0.0980 0.9795; neighbours 4 Y at 2.24–2.32 Å
O ×4 at 0.6409 0.9016 0.7608; neighbours 4 Y at 2.24–2.32 Å
O ×4 at 0.1408 0.5981 0.2612; neighbours 4 Y at 2.24–2.33 Å
O ×4 at 0.0983 0.8699 0.2077; neighbours 4 Y at 2.24–2.32 Å
O ×4 at 0.5983 0.8700 0.9889; neighbours 4 Y at 2.24–2.32 Å
O ×4 at 0.5971 0.1314 0.4888; neighbours 1 Tm at 2.22 Å, 3 Y at 2.27–2.33 Å
O ×4 at 0.0983 0.1301 0.7077; neighbours 4 Y at 2.24–2.32 Å
O ×4 at 0.8698 0.6406 0.0212; neighbours 4 Y at 2.24–2.32 Å
O ×4 at 0.3707 0.3582 0.2201; neighbours 3 Y at 2.24–2.33 Å, 1 Tm at 2.24 Å
Volume 589.6 Å³ per formula unit, formation energy -159.50 eV per formula unit

---

BaZnBO3F
Space group P-6 (No. 174), 7 atoms in the conventional cell
Cell: a = 5.048 Å, c = 4.253 Å
Ba ×1 at 0.3333 0.6667 0.5000; neighbours 6 O at 2.77 Å, 3 F at 2.91 Å
Zn ×1 at 0.6667 0.3333 0.0000; neighbours 3 O at 1.95 Å, 2 F at 2.13 Å
B ×1 at 0.0000 0.0000 0.0000; neighbours 3 O at 1.38 Å
O ×3 at 0.7156 0.9741 0.0000; neighbours 1 B at 1.38 Å, 1 Zn at 1.95 Å, 2 Ba at 2.77 Å
F ×1 at 0.6667 0.3333 0.5000; neighbours 2 Zn at 2.13 Å, 3 Ba at 2.91 Å
Volume 93.9 Å³ per formula unit, formation energy -20.47 eV per formula unit